Relaxed crystal structures (computed, ±1.2 kcal/mol per atom)

CoCN2
Space group P6_3/mmc (No. 194), 8 atoms in the conventional cell
Cell: a = 3.206 Å, c = 9.375 Å
Co ×2 at 0.0000 0.0000 0.5000
C ×2 at 0.6667 0.3333 0.7500
N ×4 at 0.3333 0.6667 0.3809
Volume 41.7 Å³ per formula unit, formation energy 17 kcal/mol
Same arrangement of atoms: FeCN2

CoC2N3
Space group C2/c (No. 15), 48 atoms in the conventional cell
Cell: a = 10.634 Å, b = 11.071 Å, c = 5.402 Å, β = 92.88 °
Co ×4 at 0.5000 0.5305 0.2500
Co ×4 at 0.5000 0.0200 0.2500
C ×8 at 0.6352 0.3156 0.1405
C ×8 at 0.6210 0.1387 0.3580
N ×8 at 0.5921 0.4050 0.0421
N ×8 at 0.6862 0.2303 0.2557
N ×8 at 0.6124 0.0862 0.5557
Volume 79.4 Å³ per formula unit, formation energy 81 kcal/mol

### CoC2N3
Space group P3_121 (No. 152), 18 atoms in the conventional cell
Cell: a = 3.249 Å, c = 21.222 Å
Co ×3 at 0.0000 0.4602 0.6667; neighbours 6 N at 1.95–2.59 Å
C ×6 at 0.0916 0.3391 0.2190; neighbours 2 N at 1.18–1.29 Å
N ×3 at 0.0000 0.1075 0.1667; neighbours 2 C at 1.29 Å
N ×6 at 0.1710 0.4932 0.2706; neighbours 1 C at 1.18 Å, 3 Co at 1.95–2.59 Å
Volume 64.7 Å³ per formula unit, formation energy 75 kcal/mol

---

### CoC2N2
Space group P-43m (No. 215), 10 atoms in the conventional cell
Cell: a = 5.914 Å
Co ×1 at 0.0000 0.0000 0.0000; neighbours 4 C at 2.00 Å
Co ×1 at 0.5000 0.5000 0.5000; neighbours 4 N at 1.96 Å
C ×4 at 0.8047 0.8047 0.1953; neighbours 1 N at 1.16 Å, 1 Co at 2.00 Å
N ×4 at 0.6915 0.6915 0.3085; neighbours 1 C at 1.16 Å, 1 Co at 1.96 Å
Volume 103.4 Å³ per formula unit, formation energy 43 kcal/mol
Same arrangement of atoms: ZnC2N2, MnC2N2, CdC2N2